## Relaxed crystal structures (computed, from a machine-learned potential, ±5 kJ/mol per atom)

Tl3BS3
Space group P2_1/m (No. 11), 14 atoms in the conventional cell
Cell: a = 5.427 Å, b = 9.614 Å, c = 6.594 Å, β = 97.83 °
Tl ×2 at 0.1728 0.2500 0.0245; neighbours 6 S at 2.94–3.58 Å
Tl ×4 at 0.2728 0.5555 0.6743; neighbours 6 S at 2.98–3.49 Å
B ×2 at 0.6057 0.2500 0.7404; neighbours 3 S at 1.82 Å
S ×2 at 0.3119 0.2500 0.5706; neighbours 1 B at 1.82 Å, 6 Tl at 3.03–3.58 Å
S ×4 at 0.7510 0.0853 0.8249; neighbours 1 B at 1.82 Å, 6 Tl at 2.94–3.41 Å
Volume 170.4 Å³ per formula unit, formation energy -288 kJ/mol

VB2S4
Space group P-1 (No. 2), 7 atoms in the conventional cell
Cell: a = 3.683 Å, b = 5.835 Å, c = 6.019 Å, α = 84.90 °, β = 80.84 °, γ = 82.17 °
V ×1 at 0.0000 0.0000 0.0000; neighbours 6 S at 2.53–2.57 Å
B ×2 at 0.2344 0.8989 0.3801; neighbours 3 S at 1.76–1.87 Å
S ×2 at 0.4818 0.2610 0.8311; neighbours 1 B at 1.76 Å, 2 V at 2.53–2.56 Å
S ×2 at 0.0400 0.2089 0.3514; neighbours 2 B at 1.86–1.87 Å, 1 V at 2.57 Å
Volume 126.2 Å³ per formula unit, formation energy -366 kJ/mol

BSb
Space group F-43m (No. 216), 8 atoms in the conventional cell
Cell: a = 5.212 Å
B ×4 at 0.5000 0.0000 0.0000; neighbours 4 Sb at 2.26 Å
Sb ×4 at 0.7500 0.7500 0.2500; neighbours 4 B at 2.26 Å
Volume 35.4 Å³ per formula unit, formation energy 51 kJ/mol

Sc3TlB
Space group Pm-3m (No. 221), 5 atoms in the conventional cell
Cell: a = 4.646 Å
Sc ×3 at 0.5000 0.0000 0.0000; neighbours 2 B at 2.32 Å, 4 Tl at 3.29 Å, 8 Sc at 3.29 Å
Tl ×1 at 0.5000 0.5000 0.5000; neighbours 12 Sc at 3.29 Å
B ×1 at 0.0000 0.0000 0.0000; neighbours 6 Sc at 2.32 Å
Volume 100.3 Å³ per formula unit, formation energy -216 kJ/mol

* * *

## Relaxed crystal structures (±0.03 eV per atom)

### Tl3BSe3
Space group P2_1/m (No. 11), 14 atoms in the conventional cell
Cell: a = 5.538 Å, b = 10.018 Å, c = 6.769 Å, β = 97.34 °
Tl ×4; neighbours 6 Se at 3.09–3.54 Å
Tl ×2; neighbours 6 Se at 3.07–3.61 Å
B ×2; neighbours 3 Se at 1.95 Å
Se ×4; neighbours 1 B at 1.95 Å, 6 Tl at 3.07–3.48 Å
Se ×2; neighbours 1 B at 1.95 Å, 6 Tl at 3.19–3.61 Å
Volume 186.2 Å³ per formula unit, formation energy -2.17 eV per formula unit

### Tl2B2Se7
Space group C2/c (No. 15), 44 atoms in the conventional cell
Cell: a = 15.152 Å, b = 7.013 Å, c = 11.811 Å, β = 119.07 °
Tl ×8; neighbours 9 Se at 3.23–3.72 Å
B ×8; neighbours 4 Se at 2.04–2.06 Å
Se ×8; neighbours 1 B at 2.04 Å, 1 Se at 2.37 Å, 3 Tl at 3.31–3.72 Å
Se ×8; neighbours 1 B at 2.04 Å, 1 Se at 2.37 Å, 2 Tl at 3.23–3.34 Å
Se ×8; neighbours 1 B at 2.04 Å, 1 Se at 2.36 Å, 3 Tl at 3.35–3.66 Å
Se ×4; neighbours 2 B at 2.06 Å, 2 Tl at 3.58 Å
Volume 274.3 Å³ per formula unit, formation energy -2.95 eV per formula unit